## Crystal structures (calculated, from a machine-learned potential, ±4 kJ/mol per atom)

### KOsNOF5
Space group P2_1/m (No. 11), 18 atoms in the conventional cell
Cell: a = 4.636 Å, b = 5.917 Å, c = 9.138 Å, β = 98.87 °
K ×2 at 0.7855 0.2500 0.3973
Os ×2 at 0.4048 0.7500 0.2264
N ×2 at 0.1378 0.7500 0.0681
O ×2 at 0.9659 0.7500 0.9640
F ×4 at 0.6348 0.5188 0.1557
F ×4 at 0.2279 0.9803 0.3312
F ×2 at 0.6969 0.7500 0.4008
Volume 123.8 Å³ per formula unit, formation energy -1559 kJ/mol

---

### Na15Zn8Ta4P15S3O72
Space group P1 (No. 1), 117 atoms in the conventional cell
Cell: a = 8.740 Å, b = 8.754 Å, c = 21.738 Å, α = 88.45 °, β = 88.99 °, γ = 60.28 °
Na: neighbours 5 to 9 O at 2.22–3.02 Å
Ta: neighbours 6 O at 1.90–2.06 Å
Zn: neighbours 4 to 6 O at 1.94–2.28 Å
P: neighbours 4 O at 1.48–1.63 Å
S: neighbours 4 O at 1.45–1.51 Å
O: neighbours 0 to 1 P at 1.48–1.63 Å, 0 to 1 Zn at 1.94–2.28 Å, 0 to 1 S at 1.45–1.51 Å, 0 to 3 Na at 2.22–3.02 Å, 0 to 1 Ta at 1.90–2.06 Å
Volume 1443.8 Å³ per formula unit, formation energy -27450 kJ/mol

---

### CrO
Space group P4_2/m (No. 84), 16 atoms in the conventional cell
Cell: a = 5.554 Å, c = 5.620 Å
Cr ×2 at 0.0000 0.0000 0.2500
Cr ×2 at 0.0000 0.5000 0.5000
Cr ×4 at 0.2628 0.4591 0.0000
O ×8 at 0.1919 0.6935 0.2604
Volume 21.7 Å³ per formula unit, formation energy -344 kJ/mol

---

### KVUO6
Space group P2_1/c (No. 14), 36 atoms in the conventional cell
Cell: a = 6.560 Å, b = 8.342 Å, c = 10.399 Å, β = 103.67 °
K ×4 at 0.9593 0.2197 0.6547
U ×4 at 0.5171 0.0233 0.8197
V ×4 at 0.6211 0.6474 0.0527
O ×4 at 0.5403 0.6546 0.4938
O ×4 at 0.2086 0.9243 0.1284
O ×4 at 0.4502 0.5631 0.8937
O ×4 at 0.2425 0.5284 0.2653
O ×4 at 0.1354 0.1304 0.4485
O ×4 at 0.3970 0.2087 0.2821
Volume 138.2 Å³ per formula unit, formation energy -2490 kJ/mol

* * *

## Ternary oxides from La2O3 and oxides of group 14 (±0.13 eV)

| element | reaction | reaction energy per formula unit formed (eV) | change in volume (%) |
| --- | --- | --- | --- |
| C | CO2 + La2O3 → La2CO5 | -1.88 | -7.6 |
| Si | SiO2 + La2O3 → La2SiO5 | -1.42 | -2.3 |
| Ge | GeO2 + La2O3 → La2GeO5 | -1.22 | 10.7 |

* * *

## Ternary oxides from K2O and oxides of group 6 (±0.12 eV)

element  reaction             reaction energy per formula unit formed (eV)
Cr       CrO3 + K2O = K2CrO4  -4.77
Mo       MoO3 + K2O = K2MoO4  -4.16
W        WO3 + K2O = K2WO4    -3.87

* * *

## Ternary oxides from In2O3 and oxides of the alkali metals (±6 kJ/mol)

element  reaction                  energy per formula unit of product (kJ/mol)
Li       Li2O + In2O3 -> 2 LiInO2  -19
Na       Na2O + In2O3 -> 2 NaInO2  -82
K        K2O + In2O3 -> 2 KInO2    -89
Cs       Cs2O + In2O3 -> 2 CsInO2  -34